## Crystal structures (calculated, from a machine-learned potential, ±0.05 eV/atom)

Mg6MoSn
Space group Amm2 (No. 38), 16 atoms in the conventional cell
Cell: a = 4.951 Å, b = 6.170 Å, c = 10.573 Å
Mg ×4 at 0.5000 0.2614 0.0854; neighbours 2 Sn at 2.93–3.19 Å, 8 Mg at 2.94–3.23 Å, 2 Mo at 3.01 Å
Mg ×2 at 0.5000 0.5000 0.8325; neighbours 10 Mg at 3.04–3.07 Å, 2 Sn at 3.09 Å
Mg ×4 at 0.0000 0.2532 0.9193; neighbours 8 Mg at 3.04–3.12 Å, 2 Mo at 3.04–3.08 Å, 2 Sn at 3.09 Å
Mg ×2 at 0.0000 0.5000 0.6655; neighbours 10 Mg at 3.04–3.08 Å, 2 Mo at 3.08 Å
Sn ×2 at 0.5000 0.5000 0.3249; neighbours 10 Mg at 2.93–3.19 Å, 2 Mo at 2.98 Å
Mo ×2 at 0.0000 0.5000 0.1677; neighbours 2 Sn at 2.98 Å, 10 Mg at 3.01–3.08 Å
Volume 161.5 Å³ per formula unit, formation energy 0.125 eV/atom

Cs2KSbCl6
Space group Fm-3m (No. 225), 40 atoms in the conventional cell
Cell: a = 11.062 Å
Cs ×8 at 0.7500 0.7500 0.7500; neighbours 12 Cl at 3.91 Å
K ×4 at 0.5000 0.0000 0.0000; neighbours 6 Cl at 2.91 Å
Sb ×4 at 0.5000 0.5000 0.0000; neighbours 6 Cl at 2.62 Å
Cl ×24 at 0.2367 0.0000 0.0000; neighbours 1 Sb at 2.62 Å, 1 K at 2.91 Å, 4 Cs at 3.91 Å
Volume 338.4 Å³ per formula unit, formation energy -1.795 eV/atom
Same arrangement of atoms: Ba2CoTaO6, Cs2HgAsCl6, Cs2NaInBr6, Eu2CrInO6

RbCu3HfSe4
Space group P-43m (No. 215), 9 atoms in the conventional cell
Cell: a = 6.269 Å
Rb ×1 at 0.0000 0.0000 0.0000; neighbours 4 Se at 2.98 Å
Hf ×1 at 0.5000 0.5000 0.5000; neighbours 4 Se at 2.45 Å
Cu ×3 at 0.5000 0.0000 0.5000; neighbours 4 Se at 2.64 Å
Se ×4 at 0.7252 0.7252 0.7252; neighbours 1 Hf at 2.45 Å, 3 Cu at 2.64 Å, 1 Rb at 2.98 Å
Volume 246.4 Å³ per formula unit, formation energy -0.756 eV/atom
Same arrangement of atoms: MgCu3GaSe4, TlBaCu3Se4, CaCu3NiSe4, Cu3PbInSe4

Sr2MnNbO6
Space group I4/m (No. 87), 20 atoms in the conventional cell
Cell: a = 5.440 Å, c = 8.304 Å
Sr ×4 at 0.5000 0.0000 0.2500; neighbours 12 O at 2.63–3.05 Å
Mn ×2 at 0.5000 0.5000 0.5000; neighbours 6 O at 1.92–2.19 Å
Nb ×2 at 0.5000 0.5000 0.0000; neighbours 6 O at 1.96–1.98 Å
O ×8 at 0.2144 0.7064 0.5000; neighbours 1 Mn at 1.92 Å, 1 Nb at 1.98 Å, 4 Sr at 2.63–3.05 Å
O ×4 at 0.0000 0.0000 0.2639; neighbours 1 Nb at 1.96 Å, 1 Mn at 2.19 Å, 4 Sr at 2.72 Å
Volume 122.9 Å³ per formula unit, formation energy -2.995 eV/atom
Same arrangement of atoms: Ba2GdNbO6, Sr2CuTeO6, Sr2NiOsO6, Sr2GaSbO6

Cs2CuMoBr6
Space group Fm-3m (No. 225), 40 atoms in the conventional cell
Cell: a = 10.558 Å
Cs ×8 at 0.7500 0.7500 0.7500; neighbours 12 Br at 3.73 Å
Cu ×4 at 0.0000 0.0000 0.0000; neighbours 6 Br at 2.68 Å
Mo ×4 at 0.0000 0.0000 0.5000; neighbours 6 Br at 2.60 Å
Br ×24 at 0.0000 0.0000 0.7462; neighbours 1 Mo at 2.60 Å, 1 Cu at 2.68 Å, 4 Cs at 3.73 Å
Volume 294.2 Å³ per formula unit, formation energy -1.211 eV/atom
Same arrangement of atoms: Cs2CoHgF6, Ba2GdSbO6, Cs2HgMnF6, Eu2HfVO6

Ba2CaCoFe2F14
Space group C2/c (No. 15), 80 atoms in the conventional cell
Cell: a = 13.605 Å, b = 5.328 Å, c = 14.767 Å, β = 91.27 °
Ba ×8 at 0.3067 0.9516 0.8809; neighbours 12 F at 2.64–3.14 Å
Ca ×4 at 0.5000 0.4371 0.7500; neighbours 8 F at 2.23–2.55 Å
Fe ×8 at 0.3827 0.9902 0.6232; neighbours 6 F at 1.89–1.98 Å
Co ×4 at 0.5000 0.5000 0.5000; neighbours 6 F at 1.96–2.12 Å
F ×8 at 0.3724 0.7085 0.7018; neighbours 1 Fe at 1.90 Å, 1 Ca at 2.36 Å, 2 Ba at 3.03–3.09 Å
F ×8 at 0.4186 0.8150 0.5151; neighbours 1 Fe at 1.92 Å, 1 Co at 2.03 Å, 1 Ba at 2.77 Å
F ×8 at 0.2501 0.9466 0.5825; neighbours 1 Fe at 1.90 Å, 3 Ba at 2.80–3.14 Å
F ×8 at 0.0569 0.9187 0.1198; neighbours 1 Co at 1.96 Å, 1 Ca at 2.23 Å, 1 Ba at 2.71 Å
F ×8 at 0.0123 0.5815 0.6588; neighbours 1 Fe at 1.89 Å, 1 Ca at 2.33 Å, 1 Ba at 2.64 Å
F ×8 at 0.1619 0.7062 0.7784; neighbours 1 Fe at 1.96 Å, 1 Ca at 2.55 Å, 2 Ba at 2.76–2.78 Å
F ×8 at 0.1219 0.7985 0.9512; neighbours 1 Fe at 1.98 Å, 1 Co at 2.12 Å, 2 Ba at 2.86–2.96 Å
Volume 267.5 Å³ per formula unit, formation energy -3.321 eV/atom

TlPbF7
Space group P2_1/c (No. 14), 36 atoms in the conventional cell
Cell: a = 8.676 Å, b = 5.414 Å, c = 12.078 Å, β = 117.02 °
Tl ×4 at 0.1867 0.7378 0.2666; neighbours 8 F at 2.15–2.35 Å
Pb ×4 at 0.2680 0.2350 0.0414; neighbours 6 F at 2.03–2.07 Å
F ×4 at 0.2960 0.0642 0.4099; neighbours 1 Pb at 2.03 Å, 1 Tl at 2.35 Å
F ×4 at 0.2927 0.5303 0.1526; neighbours 1 Pb at 2.04 Å, 1 Tl at 2.27 Å
F ×4 at 0.2685 0.0365 0.1880; neighbours 1 Pb at 2.07 Å, 1 Tl at 2.15 Å
F ×4 at 0.5294 0.1779 0.1247; neighbours 1 Pb at 2.04 Å, 1 Tl at 2.23 Å
F ×4 at 0.7582 0.0995 0.0458; neighbours 1 Pb at 2.06 Å, 1 Tl at 2.22 Å
F ×4 at 0.0062 0.2479 0.4465; neighbours 1 Pb at 2.03 Å, 1 Tl at 2.35 Å
F ×4 at 0.0393 0.4004 0.2332; neighbours 2 Tl at 2.15 Å
Volume 126.4 Å³ per formula unit, formation energy -1.885 eV/atom

Lu2FeS4
Space group P1 (No. 1), 70 atoms in the conventional cell
Cell: a = 7.587 Å, b = 7.645 Å, c = 31.133 Å, α = 82.99 °, β = 83.44 °, γ = 60.26 °
Lu: neighbours 6 S at 2.52–2.90 Å
Fe: neighbours 4 to 6 S at 2.23–2.95 Å
S: neighbours 0 to 3 Fe at 2.23–2.95 Å, 1 to 4 Lu at 2.52–2.90 Å
Volume 155.3 Å³ per formula unit, formation energy -1.707 eV/atom